Relaxed crystal structures (calculated, ±0.05 eV per atom)

### TbNi
Space group P2_1/m (No. 11), 24 atoms in the conventional cell
Cell: a = 5.442 Å, b = 4.201 Å, c = 21.085 Å, β = 96.81 °
Tb ×2 at 0.8349 0.7500 0.4399
Tb ×2 at 0.9912 0.7500 0.2734
Tb ×2 at 0.6840 0.7500 0.1065
Tb ×2 at 0.8376 0.7500 0.9397
Tb ×2 at 0.5295 0.7500 0.7731
Tb ×2 at 0.6819 0.7500 0.6064
Ni ×2 at 0.3655 0.7500 0.4878
Ni ×2 at 0.5200 0.7500 0.3215
Ni ×2 at 0.1994 0.7500 0.1548
Ni ×2 at 0.3669 0.7500 0.9879
Ni ×2 at 0.0446 0.7500 0.8211
Ni ×2 at 0.2124 0.7500 0.6544
Volume 39.9 Å³ per formula unit, formation energy -0.81 eV per formula unit

### Zn2CuSbO6
Space group P2_1/m (No. 11), 20 atoms in the conventional cell
Cell: a = 5.316 Å, b = 7.359 Å, c = 5.331 Å, β = 98.91 °
Zn ×2 at 0.0664 0.2500 0.5363
Zn ×2 at 0.5216 0.2500 0.0565
Cu ×2 at 0.5000 0.5000 0.5000
Sb ×2 at 0.0000 0.5000 0.0000
O ×4 at 0.1793 0.5570 0.3456
O ×4 at 0.7070 0.9267 0.1431
O ×2 at 0.0901 0.7500 0.8762
O ×2 at 0.4181 0.2500 0.4060
Volume 103.0 Å³ per formula unit, formation energy -13.45 eV per formula unit

### Na3H16PS4O8
Space group P2_1/c (No. 14), 128 atoms in the conventional cell
Cell: a = 8.532 Å, b = 12.764 Å, c = 13.458 Å, β = 103.39 °
Na ×2 at 0.0000 0.0000 0.5000
Na ×2 at 0.5000 0.5000 0.5000
Na ×4 at 0.3363 0.5498 0.9096
Na ×4 at 0.8302 0.0590 0.9168
P ×4 at 0.7121 0.6709 0.7515
H ×4 at 0.1886 0.1556 0.4051
H ×4 at 0.2693 0.1378 0.5174
H ×4 at 0.0669 0.8090 0.4186
H ×4 at 0.1707 0.8076 0.5310
H ×4 at 0.7705 0.4341 0.6344
H ×4 at 0.7193 0.3297 0.5782
H ×4 at 0.5028 0.4835 0.6972
H ×4 at 0.4087 0.3842 0.6552
H ×4 at 0.6099 0.4418 0.8713
H ×4 at 0.4988 0.3533 0.8973
H ×4 at 0.0369 0.5297 0.7614
H ×4 at 0.1515 0.4429 0.7448
H ×4 at 0.6870 0.2315 0.7987
H ×4 at 0.8717 0.2400 0.8098
H ×4 at 0.1758 0.1372 0.9672
H ×4 at 0.1019 0.1567 0.0600
S ×4 at 0.7845 0.5186 0.7854
S ×4 at 0.6081 0.6875 0.6012
S ×4 at 0.5544 0.7105 0.8387
S ×4 at 0.9102 0.7675 0.7838
O ×4 at 0.1976 0.1044 0.4592
O ×4 at 0.1494 0.8474 0.4674
O ×4 at 0.7408 0.4022 0.5667
O ×4 at 0.4094 0.4602 0.6465
O ×4 at 0.5328 0.4256 0.9120
O ×4 at 0.1453 0.5187 0.7514
O ×4 at 0.7895 0.2342 0.8487
O ×4 at 0.0941 0.1112 0.0010
Volume 356.4 Å³ per formula unit, formation energy -35.87 eV per formula unit